Reaction energies between solids at 0 K (calculated, machine-learned potential)

3 MgF2 + 2 LaI3 = 3 MgI2 + 2 LaF3   177 ± 12 kJ/mol
K2O + 2 CsCl = 2 KCl + Cs2O   25 ± 11 kJ/mol
K2S + MgCl2 = 2 KCl + MgS   -204 ± 13 kJ/mol

4 ScBr3 + 3 ZrS2 -> 2 Sc2S3 + 3 ZrBr4
Formation energies (eV): ScBr3 −7.370; ZrS2 −5.228; Sc2S3 −11.074; ZrBr4 −7.223.
ΔE = 2×(−11.074) + 3×(−7.223) − 4×(−7.370) − 3×(−5.228) ≈ 1.35 ± 0.6 eV

2 Li3N + 3 CaBr2 -> 6 LiBr + Ca3N2
Formation energies (eV): Li3N −1.74; CaBr2 −6.96; LiBr −3.57; Ca3N2 −4.22.
ΔE = 6×(−3.57) + 1×(−4.22) − 2×(−1.74) − 3×(−6.96) = −1.28 ± 0.6 eV

Zr3N4 + 3 HfSe2 -> 3 ZrSe2 + Hf3N4
Formation energies (eV): Zr3N4 −11.784; HfSe2 −4.607; ZrSe2 −4.563; Hf3N4 −12.344.
ΔE = 3×(−4.563) + 1×(−12.344) − 1×(−11.784) − 3×(−4.607) ≈ −0.43 ± 0.5 eV

3 BeI2 + 2 GaCl3 -> 3 BeCl2 + 2 GaI3
Formation energies (eV): BeI2 −2.177; GaCl3 −5.411; BeCl2 −5.191; GaI3 −2.330.
ΔE = 3×(−5.191) + 2×(−2.330) − 3×(−2.177) − 2×(−5.411) ≈ −2.88 ± 0.12 eV